## Crystal structures of NiBi (calculated, from a machine-learned potential, ±0.3 kcal/mol)

A) Cm, 38.2 Å³ per formula unit, energy above the lowest 0.2 kcal/mol; a = 14.092 Å, b = 8.139 Å, c = 12.775 Å, β = 123.4 °
   Ni: 1 to 6 Ni at 2.57–2.73 Å, 5 to 6 Bi at 2.55–2.84 Å
   Bi: 5 to 8 Ni at 2.55–2.84 Å, 3 to 6 Bi at 3.38–3.70 Å
B) P6_3/mmc, 37.9 Å³ per formula unit, energy above the lowest 0.0 kcal/mol; a = 4.088 Å, c = 5.238 Å
   Ni: 2 Ni at 2.62 Å, 6 Bi at 2.70 Å
   Bi: 6 Ni at 2.70 Å, 6 Bi at 3.53 Å
C) P6_3/mmc, 39.0 Å³ per formula unit, energy above the lowest 15.0 kcal/mol; a = 3.459 Å, c = 7.523 Å
   Ni: 6 Bi at 2.74 Å
   Bi: 6 Ni at 2.74 Å, 6 Bi at 3.46 Å